# Lowest-energy products of mixtures of solids, 0 K (computed, machine-learned potential)

CsBr + In: no products of lower energy found
HfTe2 + Lu2Te3: no products of lower energy found

* * *

Yb2O3 + Sb2O5: no products of lower energy found
TbF3 + EuF2: no products of lower energy found
Lu2S3 + Pd: no products of lower energy found
2 SiSe2 + 3 Mo -> 2 MoSe2 + MoSi2   -2.82 ± 0.3 eV
FeF2 + W: no products of lower energy found
AcN + ErN: no products of lower energy found

* * *

SbF3 + Au: no products of lower energy found
Np2O5 + Pd → 2 NpO2 + PdO   -0.69 ± 0.16 eV
TaBr5 + GeBr4: no products of lower energy found

* * *

4 FeS + 2 Ti ⟶ 3 Fe + FeTi2S4   -5.28 ± 0.3 eV
CoI2 + PdI2: no products of lower energy found
AcCl3 + Nd: no products of lower energy found
CdBr2 + 2 Rb ⟶ Cd + 2 RbBr   -4.89 ± 0.1 eV
PtO2 + CaO ⟶ CaPtO3   -0.69 ± 0.08 eV
PrBr3 + HoBr3: no products of lower energy found